# Relaxed crystal structures (computed, ±0.05 eV per atom)

MgY2Zn
Space group Fm-3m (No. 225), 16 atoms in the conventional cell
Cell: a = 7.335 Å
Y ×8; neighbours 4 Zn at 3.18 Å, 4 Mg at 3.18 Å, 6 Y at 3.67 Å
Mg ×4; neighbours 8 Y at 3.18 Å
Zn ×4; neighbours 8 Y at 3.18 Å
Volume 98.7 Å³ per formula unit, formation energy -0.84 eV per formula unit

Mg6YZr
Space group Cmmm (No. 65), 16 atoms in the conventional cell
Cell: a = 8.445 Å, b = 9.398 Å, c = 4.702 Å
Y ×2; neighbours 12 Mg at 3.16–3.37 Å, 2 Zr at 4.22 Å, 2 Y at 4.70 Å
Mg ×4; neighbours 2 Zr at 3.16 Å, 2 Y at 3.16 Å, 8 Mg at 3.16–3.32 Å
Mg ×4; neighbours 8 Mg at 3.06–3.32 Å, 2 Zr at 3.11 Å, 2 Y at 3.21 Å
Mg ×4; neighbours 8 Mg at 3.06–3.26 Å, 2 Zr at 3.27 Å, 2 Y at 3.37 Å
Zr ×2; neighbours 12 Mg at 3.11–3.27 Å, 2 Y at 4.22 Å
Volume 186.6 Å³ per formula unit, formation energy -0.15 eV per formula unit

Mg6YZr
Space group P-6m2 (No. 187), 8 atoms in the conventional cell
Cell: a = 6.479 Å, c = 5.084 Å
Y ×1; neighbours 12 Mg at 3.18–3.24 Å, 6 Zr at 4.52 Å
Mg ×3; neighbours 2 Zr at 3.14 Å, 8 Mg at 3.15–3.29 Å, 2 Y at 3.24 Å
Mg ×3; neighbours 8 Mg at 3.15–3.32 Å, 2 Y at 3.18 Å, 2 Zr at 3.24 Å
Zr ×1; neighbours 12 Mg at 3.14–3.24 Å, 6 Y at 4.52 Å
Volume 184.8 Å³ per formula unit, formation energy -0.11 eV per formula unit

Mg14YZr
Space group P-6m2 (No. 187), 16 atoms in the conventional cell
Cell: a = 6.506 Å, c = 10.184 Å
Y ×1; neighbours 12 Mg at 3.21–3.25 Å
Mg ×3; neighbours 10 Mg at 3.16–3.34 Å, 2 Y at 3.25 Å
Mg ×3; neighbours 10 Mg at 3.11–3.26 Å, 2 Zr at 3.25 Å
Mg ×6; neighbours 1 Zr at 3.10 Å, 10 Mg at 3.11–3.27 Å, 1 Y at 3.21 Å
Mg ×2; neighbours 12 Mg at 3.16–3.25 Å
Zr ×1; neighbours 12 Mg at 3.10–3.25 Å
Volume 373.3 Å³ per formula unit, formation energy 0.45 eV per formula unit

Mg14YZr
Space group Amm2 (No. 38), 32 atoms in the conventional cell
Cell: a = 10.330 Å, b = 6.422 Å, c = 11.293 Å
Y ×2; neighbours 2 Zr at 3.22 Å, 10 Mg at 3.22–3.27 Å
Mg ×2; neighbours 12 Mg at 3.17–3.25 Å
Mg ×2; neighbours 12 Mg at 3.15–3.26 Å
Mg ×4; neighbours 2 Zr at 3.15–3.35 Å, 8 Mg at 3.15–3.25 Å, 2 Y at 3.23–3.27 Å
Mg ×4; neighbours 12 Mg at 3.14–3.26 Å
Mg ×8; neighbours 10 Mg at 3.15–3.31 Å, 1 Zr at 3.18 Å, 1 Y at 3.24 Å
Mg ×4; neighbours 11 Mg at 3.14–3.29 Å, 1 Y at 3.22 Å
Mg ×4; neighbours 11 Mg at 3.15–3.31 Å, 1 Zr at 3.16 Å
Zr ×2; neighbours 10 Mg at 3.15–3.35 Å, 2 Y at 3.22 Å
Volume 374.6 Å³ per formula unit, formation energy 0.47 eV per formula unit

MgYb
Space group Pm-3m (No. 221), 2 atoms in the conventional cell
Cell: a = 3.923 Å
Yb ×1; neighbours 8 Mg at 3.40 Å, 6 Yb at 3.92 Å
Mg ×1; neighbours 8 Yb at 3.40 Å
Volume 60.4 Å³ per formula unit, formation energy -0.13 eV per formula unit